Crystal structures (calculated, from a machine-learned potential, ±1.2 kcal/mol per atom)

### K3Rh
Space group I4/mmm (No. 139), 8 atoms in the conventional cell
Cell: a = 5.671 Å, c = 8.187 Å
K ×4 at 0.5000 0.0000 0.7500; neighbours 4 Rh at 3.50 Å, 10 K at 3.50–4.09 Å
K ×2 at 0.0000 0.0000 0.5000; neighbours 8 K at 3.50 Å, 6 Rh at 4.01–4.09 Å
Rh ×2 at 0.0000 0.0000 0.0000; neighbours 14 K at 3.50–4.09 Å
Volume 131.6 Å³ per formula unit, formation energy 61 kcal/mol

### K3Rh
Space group C2/m (No. 12), 8 atoms in the conventional cell
Cell: a = 9.851 Å, b = 5.683 Å, c = 6.356 Å, β = 90.19 °
K ×2 at 0.5000 0.5000 0.5000; neighbours 2 Rh at 3.18 Å, 8 K at 4.11–5.07 Å
K ×4 at 0.3334 0.0000 0.1103; neighbours 3 Rh at 3.36 Å, 7 K at 3.57–5.07 Å
Rh ×2 at 0.5000 0.5000 0.0000; neighbours 8 K at 3.18–3.36 Å
Volume 177.9 Å³ per formula unit, formation energy 60 kcal/mol

### K3Ru
Space group I4/mmm (No. 139), 8 atoms in the conventional cell
Cell: a = 5.987 Å, c = 8.807 Å
K ×4 at 0.5000 0.0000 0.7500; neighbours 4 Ru at 3.72 Å, 10 K at 3.72–4.40 Å
K ×2 at 0.0000 0.0000 0.5000; neighbours 8 K at 3.72 Å, 4 Ru at 4.23 Å
Ru ×2 at 0.5000 0.5000 0.5000; neighbours 12 K at 3.72–4.23 Å
Volume 157.8 Å³ per formula unit, formation energy 105 kcal/mol

### K2S
Space group Fm-3m (No. 225), 12 atoms in the conventional cell
Cell: a = 7.348 Å
K ×8 at 0.2500 0.2500 0.7500; neighbours 4 S at 3.18 Å
S ×4 at 0.5000 0.0000 0.0000; neighbours 8 K at 3.18 Å
Volume 99.2 Å³ per formula unit, formation energy -87 kcal/mol